Crystal structures (computed, ±1.2 kcal/mol per atom)

Mo6N2Cl14O
Space group C2/c (No. 15), 92 atoms in the conventional cell
Cell: a = 19.201 Å, b = 14.610 Å, c = 8.981 Å, β = 117.59 °
Mo ×8 at 0.2088 0.7247 0.6498
Mo ×8 at 0.7033 0.3615 0.4546
Mo ×8 at 0.8406 0.3014 0.6771
N ×4 at 0.0000 0.0000 0.5000
N ×4 at 0.0000 0.8191 0.7500
Cl ×8 at 0.8405 0.1711 0.8462
Cl ×8 at 0.1712 0.5740 0.5156
Cl ×8 at 0.7514 0.3788 0.7602
Cl ×8 at 0.0844 0.7863 0.4342
Cl ×8 at 0.9521 0.3676 0.9014
Cl ×8 at 0.1558 0.6888 0.8327
Cl ×8 at 0.6412 0.5058 0.3918
O ×4 at 0.0000 0.4800 0.2500
Volume 558.2 Å³ per formula unit, formation energy -156 kcal/mol

Na2La4Si3Ge4S9O48
Space group P1 (No. 1), 210 atoms in the conventional cell
Cell: a = 8.740 Å, b = 15.125 Å, c = 22.985 Å, α = 95.73 °, β = 91.38 °, γ = 92.62 °
Na: neighbours 6 to 8 O at 2.19–2.94 Å
La: neighbours 6 to 9 O at 2.13–3.29 Å
Si: neighbours 4 O at 1.57–1.72 Å
Ge: neighbours 4 to 5 O at 1.67–2.10 Å, 0 to 1 S at 2.58 Å
S: neighbours 4 O at 1.41–1.60 Å, 0 to 1 Ge at 2.58 Å
O: neighbours 0 to 1 Si at 1.57–1.72 Å, 0 to 2 La at 2.13–3.29 Å, 0 to 1 Na at 2.19–2.94 Å, 0 to 1 Ge at 1.67–2.10 Å, 0 to 1 S at 1.41–1.60 Å
Volume 1006.3 Å³ per formula unit, formation energy -3486 kcal/mol

LiCaMg6
Space group Amm2 (No. 38), 16 atoms in the conventional cell
Cell: a = 5.184 Å, b = 6.524 Å, c = 11.672 Å
Li ×2 at 0.5000 0.5000 0.1565
Ca ×2 at 0.0000 0.5000 0.3230
Mg ×4 at 0.0000 0.7494 0.0772
Mg ×2 at 0.0000 0.0000 0.3394
Mg ×4 at 0.5000 0.2457 0.4257
Mg ×2 at 0.5000 0.0000 0.1755
Volume 197.4 Å³ per formula unit, formation energy 2 kcal/mol

CaGd2O4
Space group Fd-3m (No. 227), 56 atoms in the conventional cell, origin choice 2
Cell: a = 9.710 Å
Ca ×8 at 0.1250 0.1250 0.1250
Gd ×16 at 0.2500 0.0000 0.7500
O ×32 at 0.2622 0.2622 0.2622
Volume 114.4 Å³ per formula unit, formation energy -577 kcal/mol
Same arrangement of atoms: SrSm2O4, CaCu2O4, CaV2S4, NiAl2O4